SrCa7Mn8O23 polymorphs (computed, ±30 kJ/mol)

a) Cm, 419.2 Å³ per formula unit, relative energy 0.0 kJ/mol; a = 10.622 Å, b = 10.569 Å, c = 7.469 Å, β = 90.1 °
   Sr: 11 O at 2.51–3.00 Å
   Ca: 11 to 12 O at 2.30–3.13 Å
   Mn: 5 to 6 O at 1.76–1.94 Å
   O: 2 Mn at 1.76–1.94 Å, 3 to 4 Ca at 2.30–3.13 Å, 0 to 1 Sr at 2.51–3.00 Å

b) P1, 421.0 Å³ per formula unit, relative energy 0.8 kJ/mol; a = 10.578 Å, b = 10.619 Å, c = 14.993 Å, α = 90.0 °, β = 90.1 °, γ = 90.2 °
   Sr: 8 to 12 O at 2.34–3.18 Å
   Ca: 9 to 12 O at 2.26–3.15 Å
   Mn: 4 to 6 O at 1.80–2.04 Å
   O: 2 Mn at 1.80–2.04 Å, 1 to 4 Ca at 2.26–3.15 Å, 0 to 3 Sr at 2.34–3.18 Å


SrCaBiSbO6 polymorphs (±6 kJ/mol)

1) F-43m, 147.7 Å³ per formula unit, relative energy 162.7 kJ/mol
   Sr: 12 O at 2.97 Å
   Ca: 12 O at 2.97 Å
   Bi: 6 O at 2.24 Å
   Sb: 6 O at 1.96 Å
   O: 1 Sb at 1.96 Å, 1 Bi at 2.24 Å, 2 Ca at 2.97 Å, 2 Sr at 2.97 Å
2) P1, 140.9 Å³ per formula unit, relative energy 0.0 kJ/mol
   Sr: 8 to 10 O at 2.44–3.37 Å
   Ca: 6 to 8 O at 2.29–3.02 Å
   Bi: 6 O at 2.24–2.50 Å
   Sb: 6 O at 1.97–2.02 Å
   O: 1 Sb at 1.97–2.02 Å, 1 Bi at 2.24–2.50 Å, 0 to 2 Ca at 2.29–3.02 Å, 1 to 3 Sr at 2.44–3.37 Å


SrCaEuBiO6 polymorphs (±1.5 kcal/mol)

1) P42_12, 146.9 Å³ per formula unit, energy above the lowest 14.0 kcal/mol
   Sr: 8 O at 2.62–2.93 Å
   Ca: 8 O at 2.52–2.93 Å
   Eu: 6 O at 2.18–2.27 Å
   Bi: 6 O at 2.04–2.08 Å
   O: 1 Bi at 2.04–2.08 Å, 1 Eu at 2.18–2.27 Å, 0 to 4 Ca at 2.52–2.93 Å, 0 to 4 Sr at 2.62–2.93 Å

2) P1, 145.4 Å³ per formula unit, energy above the lowest 0.0 kcal/mol
   Sr: 7 to 11 O at 2.42–3.38 Å
   Ca: 6 to 8 O at 2.30–3.14 Å
   Eu: 6 O at 2.24–2.33 Å
   Bi: 6 O at 2.06–2.12 Å
   O: 1 Bi at 2.06–2.12 Å, 1 Eu at 2.24–2.33 Å, 0 to 2 Ca at 2.30–3.14 Å, 1 to 3 Sr at 2.42–3.38 Å

3) F-43m, 153.3 Å³ per formula unit, energy above the lowest 40.0 kcal/mol
   Sr: 12 O at 3.00 Å
   Ca: 12 O at 3.00 Å
   Eu: 6 O at 2.20 Å
   Bi: 6 O at 2.04 Å
   O: 1 Bi at 2.04 Å, 1 Eu at 2.20 Å, 2 Ca at 3.00 Å, 2 Sr at 3.00 Å